# Relaxed crystal structure (computed, machine-learned potential, ±0.03 eV/atom)

### MgSm4Mn2Ti2O12
Space group P1 (No. 1), 21 atoms in the conventional cell
Cell: a = 5.556 Å, b = 5.660 Å, c = 8.602 Å, α = 88.41 °, β = 83.03 °, γ = 86.57 °
Sm ×1 at 0.9817 0.0682 0.7412
Sm ×1 at 0.5699 0.5583 0.7949
Sm ×1 at 0.0539 0.9239 0.2643
Sm ×1 at 0.4642 0.4362 0.2147
Mg ×1 at 0.1847 0.5829 0.5772
Ti ×1 at 0.5160 0.9938 0.5036
Ti ×1 at 0.0194 0.4950 0.0014
Mn ×1 at 0.8496 0.4124 0.4295
Mn ×1 at 0.5276 0.9935 0.0143
O ×1 at 0.1636 0.4153 0.7869
O ×1 at 0.3355 0.8512 0.6841
O ×1 at 0.8668 0.5818 0.2145
O ×1 at 0.6886 0.1227 0.3128
O ×1 at 0.1911 0.2452 0.4595
O ×1 at 0.3137 0.6990 0.0378
O ×1 at 0.8487 0.7538 0.5536
O ×1 at 0.7251 0.2936 0.9684
O ×1 at 0.8176 0.7915 0.9115
O ×1 at 0.6689 0.2564 0.6242
O ×1 at 0.2207 0.2009 0.0960
O ×1 at 0.3552 0.7304 0.3845
Volume 268.0 Å³ per formula unit, formation energy -3.111 eV/atom